# Mg4SiGe polymorphs (computed, ±4 kJ/mol)

A) P4/mmm, 127.5 Å³ per formula unit, relative energy 0.0 kJ/mol
   Mg: 2 Si at 2.74 Å, 2 Ge at 2.75 Å, 6 Mg at 3.16–3.18 Å
   Si: 8 Mg at 2.74 Å
   Ge: 8 Mg at 2.75 Å
B) F-43m, 124.2 Å³ per formula unit, relative energy 354.0 kJ/mol
   Mg: 6 Mg at 2.80 Å
C) R-3m, 127.4 Å³ per formula unit, relative energy 0.0 kJ/mol
   Mg: 3 Si at 2.74 Å, 1 Ge at 2.75 Å, 6 Mg at 3.16 Å
   Mg: 1 Si at 2.74 Å, 3 Ge at 2.75 Å, 6 Mg at 3.17 Å
   Si: 8 Mg at 2.74 Å
   Ge: 8 Mg at 2.75 Å


# Na6MgSi2Ge3P4O24 polymorphs (±30 kJ/mol)

A) P1, 448.1 Å³ per formula unit, energy above the lowest 0.0 kJ/mol
   Na: 6 to 9 O at 2.23–3.04 Å
   Mg: 6 O at 1.93–2.25 Å
   Si: 4 O at 1.56–1.66 Å
   Ge: 6 O at 1.78–2.11 Å
   P: 4 O at 1.48–1.59 Å
   O: 0 to 1 P at 1.48–1.59 Å, 0 to 1 Mg at 1.93–2.25 Å, 0 to 3 Na at 2.23–3.04 Å, 0 to 1 Ge at 1.78–2.11 Å, 0 to 1 Si at 1.56–1.66 Å

B) P1, 448.2 Å³ per formula unit, energy above the lowest 21.9 kJ/mol
   Na: 6 to 8 O at 2.20–3.01 Å
   Mg: 6 O at 1.95–2.26 Å
   Si: 4 O at 1.57–1.66 Å
   Ge: 6 O at 1.78–2.00 Å
   P: 4 O at 1.48–1.57 Å
   O: 0 to 1 Si at 1.57–1.66 Å, 0 to 1 Ge at 1.78–2.00 Å, 0 to 3 Na at 2.20–3.01 Å, 0 to 1 P at 1.48–1.57 Å, 0 to 1 Mg at 1.95–2.26 Å